## Crystal structures of SrCaSmNbO6 (computed, machine-learned potential, ±6 kJ/mol)

1) P1, 139.0 Å³ per formula unit, relative energy 0.0 kJ/mol; a = 8.186 Å, b = 8.214 Å, c = 8.270 Å, α = 90.5 °, β = 90.0 °, γ = 90.3 °
   Sr: 8 to 11 O at 2.41–3.38 Å
   Ca: 7 to 8 O at 2.29–3.10 Å
   Sm: 6 O at 2.25–2.36 Å
   Nb: 6 O at 1.95–2.05 Å
   O: 1 Nb at 1.95–2.05 Å, 1 Sm at 2.25–2.36 Å, 1 to 3 Sr at 2.41–3.38 Å, 0 to 3 Ca at 2.29–3.10 Å

2) F-43m, 147.2 Å³ per formula unit, relative energy 158.4 kJ/mol; a = 8.382 Å
   Sr: 12 O at 2.97 Å
   Ca: 12 O at 2.97 Å
   Sm: 6 O at 2.23 Å
   Nb: 6 O at 1.97 Å
   O: 1 Nb at 1.97 Å, 1 Sm at 2.23 Å, 2 Sr at 2.97 Å, 2 Ca at 2.97 Å